Crystal structures (computed, ±1.2 kcal/mol per atom)

### KHO
Space group P2_1/c (No. 14), 12 atoms in the conventional cell
Cell: a = 5.706 Å, b = 3.930 Å, c = 7.826 Å, β = 112.53 °
K ×4; neighbours 7 O at 2.66–3.43 Å
H ×4; neighbours 1 O at 0.97 Å
O ×4; neighbours 1 H at 0.97 Å, 7 K at 2.66–3.43 Å
Volume 40.5 Å³ per formula unit, formation energy -104 kcal/mol

---

### MnRh2Pb
Space group Fm-3m (No. 225), 16 atoms in the conventional cell
Cell: a = 6.314 Å
Mn ×4; neighbours 8 Rh at 2.73 Å, 6 Pb at 3.16 Å
Rh ×8; neighbours 4 Pb at 2.73 Å, 4 Mn at 2.73 Å, 6 Rh at 3.16 Å
Pb ×4; neighbours 8 Rh at 2.73 Å, 6 Mn at 3.16 Å
Volume 62.9 Å³ per formula unit, formation energy -25 kcal/mol
Same arrangement of atoms: Sc2IrCu, YPd2Bi, Mg2PdGa, LiIr2Sn

---

### Bi2Ti3P6O24
Space group R3 (No. 146), 105 atoms in the conventional cell
Cell: a = 8.311 Å, c = 22.522 Å
Ti ×3; neighbours 6 O at 1.87–1.92 Å
Ti ×3; neighbours 6 O at 1.91–1.97 Å
Ti ×3; neighbours 6 O at 1.82–2.21 Å
Bi ×3; neighbours 3 O at 2.10 Å
Bi ×3; neighbours 6 O at 2.34–2.49 Å
P ×9; neighbours 4 O at 1.50–1.57 Å
P ×9; neighbours 4 O at 1.51–1.55 Å
O ×9; neighbours 1 P at 1.57 Å, 1 Ti at 1.82 Å
O ×9; neighbours 1 P at 1.54 Å, 1 Ti at 1.91 Å
O ×9; neighbours 1 P at 1.54 Å, 1 Ti at 1.92 Å
O ×9; neighbours 1 P at 1.50 Å, 1 Bi at 2.49 Å
O ×9; neighbours 1 P at 1.52 Å, 1 Ti at 1.97 Å
O ×9; neighbours 1 P at 1.54 Å, 1 Bi at 2.10 Å
O ×9; neighbours 1 P at 1.55 Å, 1 Ti at 2.21 Å, 1 Bi at 2.34 Å
O ×9; neighbours 1 P at 1.51 Å, 1 Ti at 1.87 Å
Volume 449.1 Å³ per formula unit, formation energy -2021 kcal/mol